# Relaxed crystal structures (calculated, ±6 kJ/mol per atom)

### Ba3Co6Nd3O16
Space group C2/m (No. 12), 56 atoms in the conventional cell
Cell: a = 16.031 Å, b = 5.544 Å, c = 9.343 Å, β = 123.40 °
Ba ×2 at 0.0000 0.0000 0.0000; neighbours 12 O at 2.71–3.01 Å
Ba ×4 at 0.8342 0.5000 0.6637; neighbours 12 O at 2.77–3.04 Å
Nd ×4 at 0.6602 0.5000 0.8183; neighbours 9 O at 2.44–2.65 Å
Nd ×2 at 0.5000 0.0000 0.5000; neighbours 10 O at 2.50–2.77 Å
Co ×4 at 0.0814 0.0000 0.4199; neighbours 6 O at 1.83–2.11 Å
Co ×4 at 0.9130 0.5000 0.0786; neighbours 5 O at 1.89–1.94 Å
Co ×4 at 0.7533 0.0000 0.7568; neighbours 5 O at 1.92–1.99 Å
O ×8 at 0.9788 0.7341 0.2539; neighbours 2 Co at 1.89–2.11 Å, 2 Nd at 2.44–2.50 Å, 2 Ba at 2.95 Å
O ×8 at 0.8165 0.2528 0.9366; neighbours 2 Co at 1.94–1.98 Å, 2 Nd at 2.51–2.53 Å, 2 Ba at 3.01–3.04 Å
O ×8 at 0.6583 0.7620 0.6044; neighbours 2 Co at 1.92–2.06 Å, 2 Nd at 2.46–2.53 Å, 2 Ba at 2.89–2.94 Å
O ×4 at 0.1582 0.0000 0.3303; neighbours 2 Co at 1.83–1.99 Å, 4 Ba at 2.71–2.83 Å
O ×2 at 0.0000 0.5000 0.0000; neighbours 2 Co at 1.90 Å, 4 Ba at 2.77 Å
O ×2 at 0.0000 0.0000 0.5000; neighbours 2 Co at 1.83 Å, 4 Nd at 2.65–2.77 Å
Volume 346.6 Å³ per formula unit, formation energy -6280 kJ/mol

---

### ThAu
Space group Cmcm (No. 63), 8 atoms in the conventional cell
Cell: a = 3.813 Å, b = 11.601 Å, c = 4.587 Å
Th ×4 at 0.5000 0.6472 0.2500; neighbours 7 Au at 3.09–3.22 Å, 10 Th at 3.81–4.59 Å
Au ×4 at 0.5000 0.9239 0.2500; neighbours 2 Au at 2.90 Å, 7 Th at 3.09–3.22 Å
Volume 50.7 Å³ per formula unit, formation energy -118 kJ/mol

---

### CrN6Cl2O2
Space group P1 (No. 1), 44 atoms in the conventional cell
Cell: a = 5.633 Å, b = 9.488 Å, c = 15.635 Å, α = 90.83 °, β = 90.22 °, γ = 90.10 °
Cr ×1 at 0.2562 0.7988 0.3624; neighbours 5 N at 1.54–2.14 Å
Cr ×1 at 0.2569 0.7066 0.8533; neighbours 5 N at 1.54–2.14 Å
Cr ×1 at 0.7603 0.2001 0.6379; neighbours 5 N at 1.54–2.14 Å
Cr ×1 at 0.7598 0.2942 0.1463; neighbours 5 N at 1.54–2.14 Å
N ×1 at 0.2858 0.6484 0.3251; neighbours 1 Cr at 1.54 Å
N ×1 at 0.2952 0.8579 0.8212; neighbours 1 Cr at 1.54 Å
N ×1 at 0.7272 0.3502 0.6755; neighbours 1 Cr at 1.54 Å
N ×1 at 0.7946 0.1426 0.1782; neighbours 1 Cr at 1.54 Å
N ×1 at 0.9251 0.8666 0.3631; neighbours 1 N at 1.26 Å, 1 Cr at 1.97 Å
N ×1 at 0.5398 0.6346 0.8805; neighbours 1 N at 1.37 Å, 1 Cr at 1.79 Å
N ×1 at 0.4781 0.1317 0.6083; neighbours 1 N at 1.36 Å, 1 Cr at 1.77 Å
N ×1 at 0.0433 0.3655 0.1192; neighbours 1 N at 1.37 Å, 1 Cr at 1.79 Å
N ×1 at 0.0921 0.1326 0.6369; neighbours 1 N at 1.26 Å, 1 Cr at 1.98 Å
N ×1 at 0.4278 0.3572 0.1501; neighbours 1 N at 1.25 Å, 1 Cr at 1.97 Å
N ×1 at 0.5392 0.8667 0.3918; neighbours 1 N at 1.36 Å, 1 Cr at 1.77 Å
N ×1 at 0.9237 0.6442 0.8494; neighbours 1 N at 1.25 Å, 1 Cr at 1.97 Å
N ×1 at 0.2771 0.9184 0.2474; neighbours 1 O at 1.14 Å, 1 Cr at 2.14 Å
N ×1 at 0.2694 0.5877 0.7361; neighbours 1 O at 1.14 Å, 1 Cr at 2.14 Å
N ×1 at 0.7498 0.0807 0.7530; neighbours 1 O at 1.14 Å, 1 Cr at 2.14 Å
N ×1 at 0.7822 0.4130 0.2635; neighbours 1 O at 1.14 Å, 1 Cr at 2.14 Å
N ×1 at 0.2149 0.7421 0.4857; neighbours 2 Cl at 1.65–1.68 Å, 1 Cr at 2.02 Å
N ×1 at 0.2085 0.7529 0.9781; neighbours 2 Cl at 1.65–1.68 Å, 1 Cr at 2.01 Å
N ×1 at 0.8014 0.2572 0.5146; neighbours 2 Cl at 1.65–1.68 Å, 1 Cr at 2.02 Å
N ×1 at 0.7088 0.2479 0.0215; neighbours 2 Cl at 1.65–1.68 Å, 1 Cr at 2.01 Å
N ×1 at 0.2574 0.2980 0.1127; neighbours 2 N at 1.25–1.37 Å, 1 O at 1.26 Å
N ×1 at 0.2626 0.1957 0.6027; neighbours 2 N at 1.26–1.36 Å, 1 O at 1.26 Å
N ×1 at 0.7544 0.7027 0.8872; neighbours 2 N at 1.25–1.37 Å, 1 O at 1.26 Å
N ×1 at 0.7549 0.8033 0.3974; neighbours 2 N at 1.26–1.36 Å, 1 O at 1.26 Å
Cl ×1 at 0.1461 0.6178 0.0427; neighbours 1 N at 1.68 Å
Cl ×1 at 0.2548 0.5831 0.5247; neighbours 1 N at 1.65 Å
Cl ×1 at 0.6449 0.3827 0.9568; neighbours 1 N at 1.68 Å
Cl ×1 at 0.8504 0.1309 0.4408; neighbours 1 N at 1.68 Å
Cl ×1 at 0.7299 0.0922 0.9735; neighbours 1 N at 1.65 Å
Cl ×1 at 0.7603 0.4160 0.4756; neighbours 1 N at 1.65 Å
Cl ×1 at 0.2302 0.9084 0.0262; neighbours 1 N at 1.65 Å
Cl ×1 at 0.1666 0.8685 0.5595; neighbours 1 N at 1.68 Å
O ×1 at 0.2586 0.1897 0.0653; neighbours 1 N at 1.26 Å
O ×1 at 0.2574 0.3060 0.5590; neighbours 1 N at 1.26 Å
O ×1 at 0.7565 0.8106 0.9349; neighbours 1 N at 1.26 Å
O ×1 at 0.7608 0.6931 0.4412; neighbours 1 N at 1.26 Å
O ×1 at 0.2573 0.0370 0.2392; neighbours 1 N at 1.14 Å
O ×1 at 0.2301 0.4706 0.7270; neighbours 1 N at 1.14 Å
O ×1 at 0.7906 0.9642 0.7619; neighbours 1 N at 1.14 Å
O ×1 at 0.7589 0.5316 0.2724; neighbours 1 N at 1.14 Å
Volume 208.9 Å³ per formula unit, formation energy 737 kJ/mol

---

### Al4SiC4
Space group P6_3mc (No. 186), 18 atoms in the conventional cell
Cell: a = 3.268 Å, c = 21.663 Å
Al ×2 at 0.0000 0.0000 0.8477; neighbours 4 C at 1.92–2.17 Å, 6 Al at 2.64–2.94 Å
Al ×2 at 0.6667 0.3333 0.7626; neighbours 4 C at 1.91–2.20 Å, 3 Al at 2.64 Å, 3 Si at 2.89 Å
Al ×2 at 0.6667 0.3333 0.9520; neighbours 4 C at 1.91–2.14 Å, 6 Al at 2.75–2.94 Å
Al ×2 at 0.6667 0.3333 0.5441; neighbours 4 C at 1.95–2.13 Å, 3 Al at 2.75 Å
Si ×2 at 0.0000 0.0000 0.6617; neighbours 4 C at 1.86–1.98 Å, 3 Al at 2.89 Å
C ×2 at 0.0000 0.0000 0.7476; neighbours 1 Si at 1.86 Å, 4 Al at 1.91–2.17 Å
C ×2 at 0.6667 0.3333 0.8641; neighbours 5 Al at 1.91–2.20 Å
C ×2 at 0.6667 0.3333 0.6344; neighbours 1 Al at 1.95 Å, 3 Si at 1.98 Å
C ×2 at 0.0000 0.0000 0.9988; neighbours 6 Al at 2.13 Å
Volume 100.2 Å³ per formula unit, formation energy -210 kJ/mol

---

### ScBr3O7
Space group P1 (No. 1), 22 atoms in the conventional cell
Cell: a = 5.754 Å, b = 7.305 Å, c = 10.287 Å, α = 94.38 °, β = 94.48 °, γ = 93.74 °
Sc ×1 at 0.7703 0.2706 0.1602; neighbours 5 O at 1.93–2.10 Å
Sc ×1 at 0.2178 0.7332 0.8379; neighbours 5 O at 1.94–2.11 Å
Br ×1 at 0.2727 0.5273 0.1764; neighbours 2 O at 1.72 Å
Br ×1 at 0.7089 0.5109 0.8957; neighbours 2 O at 1.72 Å
Br ×1 at 0.2399 0.0321 0.1009; neighbours 2 O at 1.72 Å
Br ×1 at 0.7175 0.9874 0.8197; neighbours 2 O at 1.72 Å
Br ×1 at 0.2221 0.2636 0.7313; neighbours 1 O at 1.80 Å
Br ×1 at 0.8034 0.8308 0.2780; neighbours 1 O at 1.80 Å
O ×1 at 0.0192 0.4658 0.2477; neighbours 1 Br at 1.73 Å, 1 Sc at 2.06 Å
O ×1 at 0.1136 0.4860 0.7659; neighbours 1 Br at 1.80 Å, 1 Sc at 1.94 Å
O ×1 at 0.6844 0.0384 0.2285; neighbours 1 Br at 1.80 Å, 1 Sc at 1.93 Å
O ×1 at 0.4396 0.9114 0.7513; neighbours 1 Br at 1.73 Å, 1 Sc at 2.06 Å
O ×1 at 0.6384 0.3145 0.9721; neighbours 1 Br at 1.73 Å, 1 Sc at 2.08 Å
O ×1 at 0.1389 0.8185 0.0256; neighbours 1 Br at 1.73 Å, 1 Sc at 2.08 Å
O ×1 at 0.4575 0.3639 0.2241; neighbours 1 Br at 1.72 Å, 1 Sc at 2.10 Å
O ×1 at 0.5098 0.6578 0.9520; neighbours 1 Br at 1.72 Å, 1 Sc at 2.10 Å
O ×1 at 0.0272 0.1691 0.0453; neighbours 1 Br at 1.72 Å, 1 Sc at 2.10 Å
O ×1 at 0.8867 0.8124 0.7709; neighbours 1 Br at 1.72 Å, 1 Sc at 2.11 Å
O ×1 at 0.6845 0.2148 0.5291; neighbours 1 O at 1.21 Å
O ×1 at 0.4046 0.5887 0.5069; neighbours 1 O at 1.21 Å
O ×1 at 0.8042 0.3209 0.4740; neighbours 1 O at 1.21 Å
O ×1 at 0.2388 0.6819 0.5066; neighbours 1 O at 1.21 Å
Volume 214.3 Å³ per formula unit, formation energy -701 kJ/mol

---

### ReNO4
Space group P-1 (No. 2), 12 atoms in the conventional cell
Cell: a = 4.927 Å, b = 5.580 Å, c = 5.892 Å, α = 102.92 °, β = 91.27 °, γ = 103.10 °
Re ×2 at 0.2805 0.0759 0.3598; neighbours 6 O at 1.68–2.37 Å
N ×2 at 0.0532 0.5594 0.0986; neighbours 1 N at 1.24 Å, 1 O at 1.38 Å
O ×2 at 0.0040 0.7959 0.5608; neighbours 2 Re at 1.74–2.37 Å
O ×2 at 0.9135 0.1884 0.8990; neighbours 1 N at 1.38 Å, 1 Re at 1.92 Å
O ×2 at 0.5384 0.7354 0.7986; neighbours 1 Re at 1.68 Å
O ×2 at 0.5161 0.8181 0.3576; neighbours 2 Re at 1.83–2.04 Å
Volume 76.7 Å³ per formula unit, formation energy -494 kJ/mol

---

### K2Pb2Ge2O7
Space group P-3 (No. 147), 13 atoms in the conventional cell
Cell: a = 5.739 Å, c = 7.845 Å
K ×2 at 0.6667 0.3333 0.9244; neighbours 9 O at 2.77–3.33 Å
Ge ×2 at 0.0000 0.0000 0.2743; neighbours 4 O at 1.74–1.77 Å
Pb ×2 at 0.3333 0.6667 0.6186; neighbours 3 O at 2.18 Å
O ×6 at 0.7842 0.1127 0.2076; neighbours 1 Ge at 1.74 Å, 1 Pb at 2.18 Å, 3 K at 2.77–3.33 Å
O ×1 at 0.0000 0.0000 0.5000; neighbours 2 Ge at 1.77 Å
Volume 223.8 Å³ per formula unit, formation energy -2276 kJ/mol

---

### YbF
Space group P-3m1 (No. 164), 4 atoms in the conventional cell
Cell: a = 3.873 Å, c = 6.488 Å
Yb ×2 at 0.6667 0.3333 0.7537; neighbours 4 F at 2.40–2.43 Å
F ×2 at 0.6667 0.3333 0.3792; neighbours 4 Yb at 2.40–2.43 Å
Volume 42.2 Å³ per formula unit, formation energy -550 kJ/mol